Relaxed crystal structures (computed, machine-learned potential, ±0.05 eV/atom)

### SrZrZn
Space group F-43m (No. 216), 12 atoms in the conventional cell
Cell: a = 6.982 Å
Sr ×4 at 0.5000 0.5000 0.5000; neighbours 4 Zr at 3.02 Å, 6 Zn at 3.49 Å
Zr ×4 at 0.2500 0.7500 0.2500; neighbours 4 Zn at 3.02 Å, 4 Sr at 3.02 Å
Zn ×4 at 0.0000 0.0000 0.0000; neighbours 4 Zr at 3.02 Å, 6 Sr at 3.49 Å
Volume 85.1 Å³ per formula unit, formation energy 0.998 eV/atom
Same arrangement of atoms: LiMgAs, CrNiSb, CrRhGe, HfCoSb

---

### Sr3Zr
Space group Pm-3m (No. 221), 4 atoms in the conventional cell
Cell: a = 5.516 Å
Sr ×3 at 0.0000 0.5000 0.5000; neighbours 8 Sr at 3.90 Å, 4 Zr at 3.90 Å
Zr ×1 at 0.0000 0.0000 0.0000; neighbours 12 Sr at 3.90 Å
Volume 167.8 Å³ per formula unit, formation energy 0.597 eV/atom
Same arrangement of atoms: Li3Mg, Pr3Y, Ti3Zn, Ag3Ga

---

### Sr3Zr
Space group Fm-3m (No. 225), 16 atoms in the conventional cell
Cell: a = 8.670 Å
Sr ×8 at 0.2500 0.2500 0.2500; neighbours 10 Sr at 3.75–4.34 Å, 4 Zr at 3.75 Å
Sr ×4 at 0.5000 0.5000 0.5000; neighbours 8 Sr at 3.75 Å, 6 Zr at 4.34 Å
Zr ×4 at 0.0000 0.0000 0.0000; neighbours 14 Sr at 3.75–4.34 Å
Volume 162.9 Å³ per formula unit, formation energy 0.569 eV/atom
Same arrangement of atoms: V3Re, Rb3Pr, NpAg3, Li3Tc

---

### Ta
Space group P4_2/mnm (No. 136), 30 atoms in the conventional cell
Cell: a = 10.177 Å, c = 5.306 Å
Ta ×2 at 0.0000 0.0000 0.0000; neighbours 12 Ta at 2.74–3.05 Å
Ta ×8 at 0.2613 0.0668 0.0000; neighbours 12 Ta at 2.74–3.12 Å
Ta ×8 at 0.5351 0.1288 0.0000; neighbours 14 Ta at 2.72–3.28 Å
Ta ×4 at 0.1044 0.1044 0.5000; neighbours 15 Ta at 2.80–3.36 Å
Ta ×8 at 0.3189 0.3189 0.7510; neighbours 14 Ta at 2.64–3.36 Å
Volume 18.3 Å³ per formula unit, formation energy 0.000 eV/atom